Relaxed crystal structure (computed, from a machine-learned potential, ±0.7 kcal/mol per atom)

Ag4MgMo2Te8O24
Space group P1 (No. 1), 39 atoms in the conventional cell
Cell: a = 5.698 Å, b = 9.047 Å, c = 11.743 Å, α = 76.16 °, β = 89.31 °, γ = 74.79 °
Mg ×1 at 0.8627 0.4111 0.2482
Ag ×1 at 0.4898 0.4941 0.4939
Ag ×1 at 0.3730 0.5922 0.2350
Ag ×1 at 0.5450 0.4064 0.7498
Ag ×1 at 0.9320 0.5509 0.7688
Te ×1 at 0.6825 0.3200 0.0466
Te ×1 at 0.9407 0.7002 0.4192
Te ×1 at 0.3033 0.7024 0.9053
Te ×1 at 0.0192 0.2998 0.5596
Te ×1 at 0.2577 0.1543 0.8871
Te ×1 at 0.3308 0.8180 0.5820
Te ×1 at 0.8087 0.7933 0.0878
Te ×1 at 0.5594 0.1581 0.3905
Mo ×1 at 0.8280 0.9946 0.7379
Mo ×1 at 0.1265 0.0076 0.2348
O ×1 at 0.0977 0.0124 0.8552
O ×1 at 0.1197 0.9850 0.6265
O ×1 at 0.8715 0.9634 0.1330
O ×1 at 0.8304 0.0114 0.3562
O ×1 at 0.9787 0.2310 0.1655
O ×1 at 0.1915 0.7823 0.3407
O ×1 at 0.9829 0.7630 0.8350
O ×1 at 0.7809 0.2173 0.6598
O ×1 at 0.6972 0.5096 0.0810
O ×1 at 0.1499 0.4980 0.4211
O ×1 at 0.3532 0.4850 0.9267
O ×1 at 0.8231 0.5005 0.5743
O ×1 at 0.5846 0.0330 0.8548
O ×1 at 0.6594 0.9390 0.6445
O ×1 at 0.3581 0.9527 0.1481
O ×1 at 0.3152 0.0608 0.3544
O ×1 at 0.8696 0.3222 0.9141
O ×1 at 0.0843 0.7105 0.5690
O ×1 at 0.1383 0.6969 0.0619
O ×1 at 0.8429 0.3111 0.4191
O ×1 at 0.2080 0.3023 0.7434
O ×1 at 0.4381 0.6873 0.7314
O ×1 at 0.8311 0.6514 0.2380
O ×1 at 0.5198 0.3209 0.2553
Volume 566.4 Å³ per formula unit, formation energy -1099 kcal/mol